## Crystal structure (computed, ±0.05 eV per atom)

Mg4Si7
Space group Pm (No. 6), 22 atoms in the conventional cell
Cell: a = 6.428 Å, b = 4.448 Å, c = 13.811 Å, β = 92.19 °
Mg ×1 at 0.1149 0.0000 0.9045; neighbours 11 Si at 2.72–3.04 Å, 1 Mg at 3.11 Å
Mg ×1 at 0.3359 0.0000 0.4488; neighbours 7 Si at 2.59–3.01 Å, 4 Mg at 3.11–3.33 Å
Mg ×1 at 0.0044 0.5000 0.3086; neighbours 9 Si at 2.66–3.13 Å, 2 Mg at 3.04–3.20 Å
Mg ×1 at 0.5334 0.5000 0.6709; neighbours 5 Si at 2.78–2.87 Å, 4 Mg at 3.08–3.17 Å
Mg ×1 at 0.5648 0.0000 0.8299; neighbours 5 Si at 2.73–3.05 Å, 3 Mg at 3.11–3.13 Å
Mg ×1 at 0.6335 0.5000 0.1477; neighbours 9 Si at 2.66–3.01 Å, 1 Mg at 3.20 Å
Mg ×1 at 0.6742 0.5000 0.4605; neighbours 7 Si at 2.62–3.03 Å, 5 Mg at 2.98–3.11 Å
Mg ×1 at 0.0756 0.5000 0.5763; neighbours 6 Si at 2.74–3.10 Å, 4 Mg at 2.98–3.33 Å
Si ×1 at 0.3618 0.0000 0.0757; neighbours 4 Si at 2.37–2.49 Å, 3 Mg at 2.80–2.98 Å
Si ×1 at 0.7290 0.0000 0.0250; neighbours 4 Si at 2.41–2.52 Å, 4 Mg at 2.86–3.04 Å
Si ×1 at 0.8692 0.5000 0.9710; neighbours 4 Si at 2.46–2.52 Å, 3 Mg at 2.90–2.92 Å
Si ×1 at 0.2437 0.5000 0.0196; neighbours 4 Si at 2.41–2.47 Å, 3 Mg at 2.84–3.01 Å
Si ×1 at 0.7051 0.0000 0.5732; neighbours 2 Si at 2.38–2.43 Å, 5 Mg at 2.72–2.88 Å
Si ×1 at 0.9322 0.0000 0.4368; neighbours 2 Si at 2.40–2.43 Å, 7 Mg at 2.59–3.06 Å
Si ×1 at 0.8998 0.0000 0.1832; neighbours 3 Si at 2.38–2.43 Å, 4 Mg at 2.84–2.88 Å
Si ×1 at 0.9523 0.5000 0.7986; neighbours 4 Si at 2.46–2.51 Å, 2 Mg at 2.84 Å
Si ×1 at 0.2771 0.0000 0.6489; neighbours 1 Si at 2.45 Å, 6 Mg at 2.74–3.05 Å
Si ×1 at 0.2628 0.0000 0.2394; neighbours 4 Si at 2.37–2.60 Å, 3 Mg at 2.91–2.96 Å
Si ×1 at 0.4188 0.5000 0.3083; neighbours 2 Si at 2.60 Å, 5 Mg at 2.62–3.01 Å
Si ×1 at 0.3243 0.5000 0.8507; neighbours 2 Si at 2.41–2.47 Å, 5 Mg at 2.72–2.87 Å
Si ×1 at 0.9280 0.0000 0.7144; neighbours 4 Si at 2.38–2.51 Å, 4 Mg at 2.85–3.10 Å
Si ×1 at 0.6628 0.0000 0.3117; neighbours 2 Si at 2.38–2.40 Å, 5 Mg at 2.88–3.13 Å
Volume 197.3 Å³ per formula unit, formation energy 1.80 eV per formula unit